# Relaxed crystal structures (computed, ±1.2 kcal/mol per atom)

MnAlN2
Space group I-42d (No. 122), 16 atoms in the conventional cell
Cell: a = 4.517 Å, c = 8.657 Å
Mn ×4 at 0.5000 0.0000 0.7500; neighbours 4 N at 1.98 Å
Al ×4 at 0.0000 0.5000 0.7500; neighbours 4 N at 1.88 Å
N ×8 at 0.7500 0.2684 0.8750; neighbours 2 Al at 1.88 Å, 2 Mn at 1.98 Å
Volume 44.2 Å³ per formula unit, formation energy -71 kcal/mol
Same arrangement of atoms: ZnSnSb2, CdGeP2, CdSiP2, MgSiAs2

Mn3Al3N5
Space group P-1 (No. 2), 22 atoms in the conventional cell
Cell: a = 5.521 Å, b = 6.604 Å, c = 8.010 Å, α = 108.01 °, β = 104.83 °, γ = 95.03 °
Mn ×2 at 0.8323 0.4230 0.6086; neighbours 4 N at 2.11–2.27 Å
Mn ×2 at 0.6969 0.8778 0.9310; neighbours 5 N at 2.13–2.38 Å, 1 Mn at 2.79 Å
Mn ×2 at 0.6070 0.5342 0.2368; neighbours 3 N at 2.04–2.10 Å, 1 Mn at 2.79 Å
Al ×2 at 0.8853 0.3085 0.9669; neighbours 4 N at 1.86–1.93 Å
Al ×2 at 0.6932 0.9309 0.5749; neighbours 4 N at 1.85–1.90 Å
Al ×2 at 0.1344 0.8587 0.7039; neighbours 4 N at 1.84–1.95 Å
N ×2 at 0.9382 0.0527 0.8106; neighbours 3 Al at 1.86–1.90 Å, 2 Mn at 2.26–2.38 Å
N ×2 at 0.8414 0.6823 0.4999; neighbours 2 Al at 1.90–1.95 Å, 3 Mn at 2.04–2.27 Å
N ×2 at 0.7848 0.5274 0.8731; neighbours 2 Al at 1.89–1.93 Å, 3 Mn at 2.07–2.34 Å
N ×2 at 0.3573 0.8983 0.5766; neighbours 3 Al at 1.84–1.88 Å, 1 Mn at 2.16 Å
N ×2 at 0.3058 0.7670 0.8932; neighbours 2 Al at 1.86 Å, 3 Mn at 2.10–2.34 Å
Volume 132.0 Å³ per formula unit, formation energy -205 kcal/mol

MnAlN2
Space group Pbca (No. 61), 64 atoms in the conventional cell
Cell: a = 5.091 Å, b = 10.332 Å, c = 13.526 Å
Mn ×8 at 0.1997 0.4672 0.4395; neighbours 4 N at 1.93–2.01 Å, 2 Mn at 2.62–2.70 Å
Mn ×8 at 0.2845 0.7804 0.3085; neighbours 4 N at 1.97–2.03 Å, 1 Mn at 2.62 Å
Al ×8 at 0.1621 0.5330 0.1876; neighbours 4 N at 1.87 Å
Al ×8 at 0.2911 0.7884 0.0630; neighbours 4 N at 1.87–1.91 Å
N ×8 at 0.1822 0.9694 0.3030; neighbours 2 Al at 1.87 Å, 2 Mn at 1.94–2.02 Å
N ×8 at 0.1610 0.7850 0.4468; neighbours 2 Al at 1.87–1.89 Å, 2 Mn at 1.97–2.01 Å
N ×8 at 0.1891 0.9660 0.0724; neighbours 2 Al at 1.87–1.91 Å, 2 Mn at 1.93–1.99 Å
N ×8 at 0.1592 0.7137 0.1800; neighbours 2 Al at 1.87 Å, 2 Mn at 1.98–2.03 Å
Volume 44.5 Å³ per formula unit, formation energy -70 kcal/mol

Nb3Mn8Al
Space group P3m1 (No. 156), 12 atoms in the conventional cell
Cell: a = 4.804 Å, c = 7.900 Å
Mn ×1 at 0.0000 0.0000 0.5011; neighbours 6 Mn at 2.42–2.44 Å, 3 Nb at 2.81 Å, 3 Al at 2.82 Å
Mn ×1 at 0.0000 0.0000 0.0056; neighbours 6 Mn at 2.42–2.48 Å, 6 Nb at 2.81–2.84 Å
Mn ×3 at 0.1711 0.3422 0.7483; neighbours 6 Mn at 2.34–2.48 Å, 4 Nb at 2.78–2.83 Å, 2 Al at 2.82 Å
Mn ×3 at 0.8269 0.6538 0.2517; neighbours 6 Mn at 2.31–2.49 Å, 1 Al at 2.79 Å, 5 Nb at 2.82–2.89 Å
Nb ×1 at 0.3333 0.6667 0.4405; neighbours 12 Mn at 2.78–2.83 Å, 3 Al at 2.94 Å, 1 Nb at 2.98 Å
Nb ×1 at 0.3333 0.6667 0.0637; neighbours 12 Mn at 2.81–2.83 Å, 4 Nb at 2.98 Å
Nb ×1 at 0.6667 0.3333 0.9271; neighbours 12 Mn at 2.79–2.89 Å, 1 Al at 2.88 Å, 3 Nb at 2.98 Å
Al ×1 at 0.6667 0.3333 0.5619; neighbours 12 Mn at 2.79–2.82 Å, 4 Nb at 2.88–2.94 Å
Volume 157.9 Å³ per formula unit, formation energy -48 kcal/mol
Same arrangement of atoms: Nb3Mn8Si

NbMn2Al
Space group Fm-3m (No. 225), 16 atoms in the conventional cell
Cell: a = 6.013 Å
Mn ×8 at 0.7500 0.2500 0.2500; neighbours 4 Nb at 2.60 Å, 4 Al at 2.60 Å, 6 Mn at 3.01 Å
Nb ×4 at 0.0000 0.0000 0.5000; neighbours 8 Mn at 2.60 Å, 6 Al at 3.01 Å
Al ×4 at 0.5000 0.0000 0.5000; neighbours 8 Mn at 2.60 Å, 6 Nb at 3.01 Å
Volume 54.4 Å³ per formula unit, formation energy -23 kcal/mol
Same arrangement of atoms: TaRu2Sn, NbCo2Zn, ZrRu2Sb, YScPd2

NdMn4Al8
Space group I4/mmm (No. 139), 26 atoms in the conventional cell
Cell: a = 8.892 Å, c = 5.202 Å
Nd ×2 at 0.0000 0.0000 0.0000; neighbours 12 Al at 3.04–3.29 Å, 8 Mn at 3.40 Å
Mn ×8 at 0.2500 0.2500 0.7500; neighbours 8 Al at 2.58–2.70 Å, 2 Mn at 2.60 Å, 2 Nd at 3.40 Å
Al ×8 at 0.0000 0.3415 0.0000; neighbours 4 Mn at 2.70 Å, 5 Al at 2.79–2.82 Å, 1 Nd at 3.04 Å
Al ×8 at 0.0000 0.7732 0.5000; neighbours 4 Mn at 2.58 Å, 6 Al at 2.79–2.85 Å, 2 Nd at 3.29 Å
Volume 205.7 Å³ per formula unit, formation energy -102 kcal/mol
Same arrangement of atoms: TmCu4Al8, HfFe4Al8, DyCu4Al8, GdFe4Al8


# TMn4Al8 in I4/mmm (No. 139): T = La, Ce, Pr, Nd, Sm, Tb, Dy, Ho, Er, Tm and Lu (±5 kJ/mol per atom)

compound: LaMn4Al8, CeMn4Al8, PrMn4Al8, NdMn4Al8, SmMn4Al8, TbMn4Al8, DyMn4Al8, HoMn4Al8, ErMn4Al8, TmMn4Al8, LuMn4Al8
a (Å): 8.975, 8.899, 8.910, 8.892, 8.859, 8.817, 8.804, 8.794, 8.783, 8.774, 8.751
c (Å): 5.218, 5.190, 5.205, 5.202, 5.195, 5.186, 5.185, 5.183, 5.181, 5.180, 5.174
volume per formula unit (Å³): 210.2, 205.5, 206.6, 205.7, 203.9, 201.6, 201.0, 200.4, 199.8, 199.4, 198.1
T–Al distance (Å): 3.09, 3.05, 3.05, 3.04, 3.02, 2.99, 2.98, 2.98, 2.97, 2.96, 2.95
formation energy (kJ/mol): -404, -429, -425, -426, -428, -430, -430, -428, -426, -422, -412


# Median bond lengths in relaxed crystals

- Al–N: neighbours 6, average length, median 2.02 Å, average length, middle 80% 2.00–2.13 Å, crystals 14, example Al3ZrN4
- Ga–N: neighbours 6, average length, median 2.05 Å, average length, middle 80% 2.01–2.07 Å, crystals 5, example GaC6N9
- In–N: neighbours 6, average length, median 2.30 Å, average length, middle 80% 2.22–2.62 Å, crystals 13, example InC8N6


# Crystal structures of MnAlN2 (±7 meV/atom)

1) Pbca, 44.5 Å³ per formula unit, energy above the lowest 14 meV/atom; a = 5.091 Å, b = 10.332 Å, c = 13.526 Å
   Mn (0.200, 0.467, 0.439): 4 N at 1.93–2.01 Å, 2 Mn at 2.62–2.70 Å
   Mn (0.284, 0.780, 0.308): 4 N at 1.97–2.03 Å, 1 Mn at 2.62 Å
   Al (0.162, 0.533, 0.188): 4 N at 1.87 Å
   Al (0.291, 0.788, 0.063): 4 N at 1.87–1.91 Å
   N (0.182, 0.969, 0.303): 2 Al at 1.87 Å, 2 Mn at 1.94–2.02 Å
   N (0.161, 0.785, 0.447): 2 Al at 1.87–1.89 Å, 2 Mn at 1.97–2.01 Å
   N (0.189, 0.966, 0.072): 2 Al at 1.87–1.91 Å, 2 Mn at 1.93–1.99 Å
   N (0.159, 0.714, 0.180): 2 Al at 1.87 Å, 2 Mn at 1.98–2.03 Å

2) I-42d, 44.2 Å³ per formula unit, energy above the lowest 0 meV/atom; a = 4.517 Å, c = 8.657 Å
   Mn (0.500, 0.000, 0.750): 4 N at 1.98 Å
   Al (0.000, 0.500, 0.750): 4 N at 1.88 Å
   N (0.750, 0.268, 0.875): 2 Al at 1.88 Å, 2 Mn at 1.98 Å


# Relaxed crystal structures (±5 kJ/mol per atom)

AlFe2N3
Space group Cmc2_1 (No. 36), 24 atoms in the conventional cell
Cell: a = 9.566 Å, b = 5.517 Å, c = 5.082 Å
Al ×4 at 0.0000 0.6631 0.9907; neighbours 4 N at 1.88 Å
Fe ×8 at 0.6660 0.6667 0.9866; neighbours 4 N at 1.96 Å
N ×8 at 0.6614 0.6727 0.3731; neighbours 1 Al at 1.89 Å, 3 Fe at 1.96 Å
N ×4 at 0.0000 0.6562 0.3619; neighbours 2 Al at 1.88 Å, 2 Fe at 1.97 Å
Volume 67.0 Å³ per formula unit, formation energy -233 kJ/mol

---

Li3Co4CrO8
Space group C2/m (No. 12), 32 atoms in the conventional cell
Cell: a = 9.987 Å, b = 5.754 Å, c = 5.823 Å, β = 124.88 °
Li ×4 at 0.7500 0.2500 0.0000; neighbours 6 O at 2.15–2.16 Å
Li ×2 at 0.0000 0.0000 0.0000; neighbours 6 O at 2.12 Å
Cr ×2 at 0.5000 0.0000 0.5000; neighbours 6 O at 1.98 Å
Co ×2 at 0.0000 0.5000 0.0000; neighbours 6 O at 2.05 Å
Co ×2 at 0.0000 0.0000 0.5000; neighbours 6 O at 2.05 Å
Co ×4 at 0.7500 0.2500 0.5000; neighbours 6 O at 1.94–1.95 Å
O ×4 at 0.7426 0.0000 0.7192; neighbours 2 Co at 1.95 Å, 1 Cr at 1.99 Å, 3 Li at 2.12–2.15 Å
O ×8 at 0.9867 0.7420 0.7288; neighbours 3 Co at 1.94–2.05 Å, 1 Cr at 1.98 Å, 2 Li at 2.12–2.16 Å
O ×4 at 0.7496 0.5000 0.7218; neighbours 4 Co at 1.94–2.06 Å, 2 Li at 2.16 Å
Volume 137.3 Å³ per formula unit, formation energy -2722 kJ/mol

---

Li2CoTi3O8
Space group P2_13 (No. 198), 56 atoms in the conventional cell
Cell: a = 8.330 Å
Li ×4 at 0.9971 0.9971 0.9971; neighbours 4 O at 1.97 Å
Li ×4 at 0.1242 0.8758 0.3758; neighbours 6 O at 2.10–2.12 Å
Ti ×12 at 0.1356 0.1198 0.6268; neighbours 6 O at 1.85–2.06 Å
Co ×4 at 0.2526 0.2526 0.2526; neighbours 4 O at 1.96 Å
O ×12 at 0.1267 0.3899 0.1080; neighbours 2 Ti at 1.91–1.99 Å, 1 Co at 1.96 Å, 1 Li at 2.10 Å
O ×4 at 0.1394 0.3606 0.6394; neighbours 1 Li at 1.97 Å, 3 Ti at 2.01 Å
O ×12 at 0.1432 0.8593 0.1231; neighbours 2 Ti at 1.85–1.95 Å, 2 Li at 1.97–2.12 Å
O ×4 at 0.1112 0.6112 0.8888; neighbours 1 Co at 1.97 Å, 3 Ti at 2.06 Å
Volume 144.5 Å³ per formula unit, formation energy -3841 kJ/mol
Same arrangement of atoms: Li2NiFe3O8, Li2CuFe3O8, Li2NiTi3O8, Li2FeTi3O8

---

NaSr2IO6
Space group Fm-3m (No. 225), 40 atoms in the conventional cell
Cell: a = 8.063 Å
Na ×4 at 0.0000 0.0000 0.0000; neighbours 6 O at 2.18 Å
Sr ×8 at 0.7500 0.7500 0.7500; neighbours 12 O at 2.86 Å
I ×4 at 0.0000 0.5000 0.0000; neighbours 6 O at 1.86 Å
O ×24 at 0.7302 0.0000 0.0000; neighbours 1 I at 1.86 Å, 1 Na at 2.18 Å, 4 Sr at 2.86 Å
Volume 131.0 Å³ per formula unit, formation energy -1966 kJ/mol
Same arrangement of atoms: Ba2MnSnO6, Eu2YSbO6, Ba2InNbO6, Cs2KEuCl6


# Reactions of solids, 0 K

2 AlN + Nd2O3 -> Al2O3 + 2 NdN
Formation energies (kJ/mol): AlN -314.6; Nd2O3 -1806.6; Al2O3 -1684.9; NdN -304.8.
ΔE = 1×(-1684.9) + 2×(-304.8) − 2×(-314.6) − 1×(-1806.6) ≈ 141 ± 30 kJ/mol

3 CdO + 2 YCl3 -> 3 CdCl2 + Y2O3
Formation energies (kJ/mol): CdO -256.8; YCl3 -1017.9; CdCl2 -394.3; Y2O3 -1923.9.
ΔE = 3×(-394.3) + 1×(-1923.9) − 3×(-256.8) − 2×(-1017.9) ≈ -301 ± 20 kJ/mol

6 RbCl + Gd2Te3 -> 3 Rb2Te + 2 GdCl3
Formation energies (kJ/mol): RbCl -436.0; Gd2Te3 -790.6; Rb2Te -339.5; GdCl3 -1015.7.
ΔE = 3×(-339.5) + 2×(-1015.7) − 6×(-436.0) − 1×(-790.6) ≈ 357 ± 50 kJ/mol


# Relaxed crystal structures (±0.7 kcal/mol per atom)

AlNF4
Space group P1 (No. 1), 60 atoms in the conventional cell
Cell: a = 9.469 Å, b = 10.062 Å, c = 10.607 Å, α = 62.77 °, β = 81.54 °, γ = 75.67 °
Al ×1 at 0.9850 0.5229 0.4810; neighbours 6 F at 1.79–1.82 Å
Al ×1 at 0.4631 0.0491 0.0070; neighbours 5 F at 1.64–1.81 Å
Al ×1 at 0.9040 0.7953 0.1601; neighbours 5 F at 1.65–1.82 Å
Al ×1 at 0.0717 0.2496 0.7991; neighbours 5 F at 1.64–1.84 Å
Al ×1 at 0.5683 0.3365 0.7084; neighbours 5 F at 1.65–1.82 Å
Al ×1 at 0.4001 0.7164 0.2473; neighbours 5 F at 1.65–1.82 Å
Al ×1 at 0.7528 0.1677 0.0072; neighbours 5 F at 1.65–1.82 Å
Al ×1 at 0.2225 0.8768 0.9513; neighbours 5 F at 1.63–1.84 Å
Al ×1 at 0.2861 0.3903 0.5090; neighbours 6 F at 1.69–1.87 Å
Al ×1 at 0.6844 0.6619 0.4517; neighbours 6 F at 1.68–1.88 Å
N ×1 at 0.3736 0.4895 0.9550; neighbours 1 F at 1.33 Å
N ×1 at 0.0178 0.1402 0.2397; neighbours 1 N at 1.23 Å, 1 F at 1.38 Å
N ×1 at 0.5917 0.8722 0.8392; neighbours 1 F at 1.31 Å
N ×1 at 0.9710 0.6620 0.7905; neighbours 1 N at 1.22 Å, 1 F at 1.37 Å
N ×1 at 0.7428 0.4553 0.1709; neighbours 2 F at 1.34–1.37 Å
N ×1 at 0.9178 0.7969 0.7241; neighbours 1 N at 1.22 Å, 1 F at 1.38 Å
N ×1 at 0.5743 0.0796 0.4042; neighbours 1 N at 1.10 Å, 1 F at 1.23 Å
N ×1 at 0.0981 0.1808 0.2901; neighbours 1 N at 1.23 Å, 1 F at 1.37 Å
N ×1 at 0.2440 0.8129 0.5677
N ×1 at 0.6715 0.0711 0.4548; neighbours 1 N at 1.10 Å
F ×1 at 0.0117 0.6761 0.3063; neighbours 2 Al at 1.74–1.82 Å
F ×1 at 0.9597 0.3681 0.6550; neighbours 2 Al at 1.75–1.82 Å
F ×1 at 0.4640 0.1955 0.8320; neighbours 2 Al at 1.76–1.82 Å
F ×1 at 0.5087 0.8526 0.1236; neighbours 2 Al at 1.77–1.82 Å
F ×1 at 0.6566 0.0430 0.9982; neighbours 2 Al at 1.77–1.81 Å
F ×1 at 0.3109 0.0065 0.9630; neighbours 2 Al at 1.77 Å
F ×1 at 0.1440 0.5377 0.5430; neighbours 2 Al at 1.79–1.87 Å
F ×1 at 0.8235 0.5106 0.4196; neighbours 2 Al at 1.80–1.88 Å
F ×1 at 0.1213 0.3949 0.4304; neighbours 2 Al at 1.79–1.86 Å
F ×1 at 0.8060 0.4701 0.0452; neighbours 1 N at 1.34 Å
F ×1 at 0.8511 0.6533 0.5300; neighbours 2 Al at 1.79–1.85 Å
F ×1 at 0.4016 0.1365 0.1082; neighbours 1 Al at 1.64 Å
F ×1 at 0.0755 0.8058 0.0554; neighbours 2 Al at 1.73–1.82 Å
F ×1 at 0.9007 0.2403 0.9078; neighbours 2 Al at 1.72–1.84 Å
F ×1 at 0.4147 0.4178 0.6029; neighbours 2 Al at 1.76–1.83 Å
F ×1 at 0.5493 0.6406 0.3592; neighbours 2 Al at 1.77–1.83 Å
F ×1 at 0.8832 0.9923 0.1025; neighbours 2 Al at 1.75–1.82 Å
F ×1 at 0.0900 0.0531 0.8546; neighbours 2 Al at 1.75–1.84 Å
F ×1 at 0.3381 0.5442 0.3460; neighbours 2 Al at 1.76–1.82 Å
F ×1 at 0.6282 0.5119 0.6149; neighbours 2 Al at 1.77–1.81 Å
F ×1 at 0.7511 0.7959 0.2804; neighbours 2 Al at 1.78–1.83 Å
F ×1 at 0.2225 0.2515 0.6766; neighbours 2 Al at 1.78–1.82 Å
F ×1 at 0.6407 0.3171 0.8652; neighbours 2 Al at 1.80 Å
F ×1 at 0.3381 0.7267 0.0910; neighbours 2 Al at 1.79–1.81 Å
F ×1 at 0.8348 0.7322 0.0693; neighbours 1 Al at 1.65 Å
F ×1 at 0.4678 0.0911 0.3426; neighbours 1 N at 1.23 Å
F ×1 at 0.6908 0.2217 0.6558; neighbours 1 Al at 1.65 Å
F ×1 at 0.6025 0.5312 0.1374; neighbours 1 N at 1.37 Å
F ×1 at 0.9638 0.8929 0.7627; neighbours 1 N at 1.38 Å
F ×1 at 0.2887 0.8332 0.8208; neighbours 1 Al at 1.63 Å
F ×1 at 0.4037 0.2550 0.4726; neighbours 1 Al at 1.69 Å
F ×1 at 0.1278 0.3143 0.1820; neighbours 1 N at 1.37 Å
F ×1 at 0.1427 0.3118 0.8890; neighbours 1 Al at 1.64 Å
F ×1 at 0.5871 0.8462 0.7301; neighbours 1 N at 1.31 Å
F ×1 at 0.2697 0.8420 0.2790; neighbours 1 Al at 1.65 Å
F ×1 at 0.3693 0.5095 0.8227; neighbours 1 N at 1.33 Å
F ×1 at 0.9852 0.0074 0.3499; neighbours 1 N at 1.38 Å
F ×1 at 0.6878 0.2044 0.1438; neighbours 1 Al at 1.65 Å
F ×1 at 0.5802 0.8071 0.4822; neighbours 1 Al at 1.68 Å
F ×1 at 0.0663 0.6311 0.8907; neighbours 1 N at 1.37 Å
Volume 87.0 Å³ per formula unit, formation energy -318 kcal/mol

AlNF4
Space group Cm (No. 8), 12 atoms in the conventional cell
Cell: a = 4.899 Å, b = 4.916 Å, c = 6.995 Å, β = 102.50 °
Al ×2 at 0.0149 0.5000 0.4558; neighbours 5 F at 1.64–1.79 Å
N ×2 at 0.3628 0.5000 0.9576; neighbours 1 F at 1.34 Å
F ×4 at 0.7843 0.2501 0.5191; neighbours 2 Al at 1.79 Å
F ×2 at 0.9408 0.5000 0.2156; neighbours 1 Al at 1.64 Å
F ×2 at 0.1126 0.5000 0.8326; neighbours 1 N at 1.34 Å
Volume 82.2 Å³ per formula unit, formation energy -285 kcal/mol


# Reactions of solids, 0 K

2 AlN + Y2S3 -> Al2S3 + 2 YN   4.38 ± 0.3 eV
Ca3N2 + Gd2O3 -> 3 CaO + 2 GdN   -3.47 ± 0.3 eV
2 AgCl + SrSe -> Ag2Se + SrCl2   -1.70 ± 0.18 eV
Rb2O + 2 AgF -> 2 RbF + Ag2O   -4.33 ± 0.12 eV
K2Se + CdTe -> K2Te + CdSe   -0.16 ± 0.15 eV
2 Ag3N + Ga2Te3 -> 3 Ag2Te + 2 GaN   -8.32 ± 0.4 eV
3 Rb2Se + 2 GdCl3 -> 6 RbCl + Gd2Se3   -5.64 ± 0.5 eV
3 NaI + ScBr3 -> 3 NaBr + ScI3   0.15 ± 0.07 eV